Crystal structures (calculated, ±0.04 eV per atom)

### K2US2O12
Space group Pnma (No. 62), 68 atoms in the conventional cell
Cell: a = 13.703 Å, b = 11.415 Å, c = 7.359 Å
K ×8 at 0.5736 0.4977 0.2533; neighbours 9 O at 2.65–3.44 Å
U ×4 at 0.2472 0.2500 0.9512; neighbours 7 O at 1.78–2.76 Å
S ×8 at 0.3308 0.4783 0.2502; neighbours 4 O at 1.45–1.50 Å
O ×4 at 0.3744 0.2500 0.8980; neighbours 1 U at 1.79 Å, 2 K at 3.17 Å
O ×4 at 0.1191 0.2500 0.9939; neighbours 1 U at 1.78 Å, 2 K at 3.44 Å
O ×8 at 0.2405 0.4274 0.8029; neighbours 1 S at 1.50 Å, 1 U at 2.30 Å, 1 K at 2.72 Å
O ×8 at 0.2664 0.3797 0.1902; neighbours 1 S at 1.50 Å, 1 U at 2.31 Å, 1 K at 3.00 Å
O ×8 at 0.3909 0.5200 0.1013; neighbours 1 S at 1.45 Å, 2 K at 2.66–2.75 Å
O ×8 at 0.3882 0.4435 0.4061; neighbours 1 S at 1.45 Å, 2 K at 2.65–2.85 Å
O ×4 at 0.1906 0.2500 0.5916; neighbours 1 U at 2.76 Å
O ×4 at 0.5229 0.2500 0.1821; neighbours 2 K at 2.96 Å
Volume 287.8 Å³ per formula unit, formation energy -29.45 eV per formula unit

### K2US2O12
Space group Aea2 (No. 41), 136 atoms in the conventional cell
Cell: a = 10.718 Å, b = 16.650 Å, c = 12.033 Å
K ×8 at 0.2615 0.4031 0.9967; neighbours 9 O at 2.71–3.41 Å
K ×8 at 0.4212 0.6919 0.9982; neighbours 9 O at 2.65–3.39 Å
U ×8 at 0.2527 0.5544 0.7434; neighbours 7 O at 1.78–2.64 Å
S ×8 at 0.5646 0.6291 0.7165; neighbours 4 O at 1.45–1.51 Å
S ×8 at 0.4346 0.3714 0.2784; neighbours 4 O at 1.45–1.51 Å
O ×8 at 0.4304 0.6212 0.6824; neighbours 1 S at 1.50 Å, 1 U at 2.33 Å
O ×8 at 0.5674 0.3900 0.3099; neighbours 1 S at 1.51 Å, 1 U at 2.33 Å
O ×8 at 0.3185 0.5569 0.8791; neighbours 1 U at 1.78 Å, 2 K at 2.88–2.99 Å
O ×8 at 0.6849 0.4445 0.1083; neighbours 1 U at 1.78 Å, 2 K at 2.87–2.93 Å
O ×8 at 0.6212 0.1936 0.1525; neighbours 1 S at 1.45 Å, 2 K at 2.70–2.89 Å
O ×8 at 0.3902 0.8075 0.8497; neighbours 1 S at 1.45 Å, 2 K at 2.65–2.88 Å
O ×8 at 0.5742 0.6383 0.8358; neighbours 1 S at 1.45 Å, 2 K at 2.70 Å
O ×8 at 0.4256 0.3551 0.1605; neighbours 1 S at 1.45 Å, 2 K at 2.67–2.76 Å
O ×8 at 0.6266 0.5519 0.6817; neighbours 1 S at 1.51 Å, 1 U at 2.32 Å, 1 K at 2.76 Å
O ×8 at 0.3621 0.4458 0.3060; neighbours 1 S at 1.50 Å, 1 U at 2.31 Å, 1 K at 2.74 Å
O ×8 at 0.2171 0.7083 0.7839; neighbours 1 U at 2.64 Å, 1 K at 3.39 Å
O ×8 at 0.3562 0.2079 0.0162; neighbours 3 K at 2.92–3.41 Å
Volume 268.4 Å³ per formula unit, formation energy -29.14 eV per formula unit

### K5VU4S4O33
Space group P4/n (No. 85), 94 atoms in the conventional cell, origin choice 2
Cell: a = 14.955 Å, c = 6.794 Å
K ×8 at 0.1256 0.0636 0.3830; neighbours 9 O at 2.68–3.38 Å
K ×2 at 0.2500 0.7500 0.0000; neighbours 12 O at 2.95–3.14 Å
U ×8 at 0.9413 0.8162 0.1219; neighbours 7 O at 1.78–2.41 Å
V ×2 at 0.7500 0.7500 0.3168; neighbours 5 O at 1.60–1.87 Å
S ×8 at 0.4513 0.8928 0.1230; neighbours 4 O at 1.44–1.49 Å
O ×8 at 0.4436 0.7946 0.1504; neighbours 1 S at 1.48 Å, 1 U at 2.40 Å, 1 K at 3.14 Å
O ×8 at 0.9126 0.7865 0.8736; neighbours 1 U at 1.80 Å, 2 K at 2.90–2.99 Å
O ×8 at 0.2101 0.8906 0.2909; neighbours 2 K at 2.95 Å
O ×8 at 0.9770 0.8454 0.3642; neighbours 1 U at 1.78 Å, 1 K at 2.68 Å
O ×8 at 0.3743 0.9185 0.9979; neighbours 1 S at 1.48 Å, 1 U at 2.41 Å, 1 K at 3.13 Å
O ×8 at 0.5347 0.9101 0.0092; neighbours 1 S at 1.49 Å, 1 U at 2.40 Å, 1 K at 2.75 Å
O ×8 at 0.8579 0.6994 0.2352; neighbours 1 V at 1.87 Å, 2 U at 2.28–2.33 Å, 1 K at 3.05 Å
O ×8 at 0.4520 0.9388 0.3093; neighbours 1 S at 1.44 Å, 2 K at 2.84 Å
O ×2 at 0.7500 0.7500 0.5528; neighbours 1 V at 1.60 Å, 4 K at 3.38 Å
Volume 759.7 Å³ per formula unit, formation energy -98.62 eV per formula unit

### K3V2S4O18
Space group P2_1/c (No. 14), 54 atoms in the conventional cell
Cell: a = 4.984 Å, b = 18.154 Å, c = 10.132 Å, β = 119.28 °
K ×4 at 0.3061 0.6190 0.8255; neighbours 10 O at 2.53–3.52 Å
K ×2 at 0.5000 0.5000 0.5000; neighbours 10 O at 2.69–3.28 Å
V ×4 at 0.7712 0.3171 0.7821; neighbours 6 O at 1.58–2.34 Å
S ×4 at 0.3827 0.2105 0.8847; neighbours 4 O at 1.44–1.50 Å
S ×4 at 0.7730 0.5767 0.2553; neighbours 4 O at 1.43–1.51 Å
O ×4 at 0.9100 0.1089 0.1880; neighbours 1 S at 1.51 Å, 1 V at 1.96 Å, 1 K at 2.81 Å
O ×4 at 0.0687 0.6525 0.0508; neighbours 1 V at 1.58 Å, 2 K at 3.10–3.40 Å
O ×4 at 0.3258 0.3678 0.3649; neighbours 1 S at 1.44 Å, 3 K at 2.69–3.26 Å
O ×4 at 0.8119 0.5074 0.3332; neighbours 1 S at 1.45 Å, 3 K at 2.70–2.99 Å
O ×4 at 0.6136 0.6299 0.3082; neighbours 1 S at 1.50 Å, 1 V at 1.93 Å, 1 K at 3.28 Å
O ×4 at 0.5792 0.2298 0.8158; neighbours 1 S at 1.50 Å, 1 V at 1.97 Å, 1 K at 2.69 Å
O ×4 at 0.3863 0.4290 0.9065; neighbours 1 S at 1.43 Å, 2 K at 2.53–3.52 Å
O ×4 at 0.0853 0.2499 0.7914; neighbours 1 S at 1.49 Å, 1 V at 1.95 Å, 1 K at 2.93 Å
O ×4 at 0.4737 0.7641 0.9596; neighbours 1 S at 1.45 Å, 1 V at 2.34 Å, 1 K at 2.89 Å
Volume 399.8 Å³ per formula unit, formation energy -53.60 eV per formula unit

### KVSO6
Space group P2_12_12_1 (No. 19), 36 atoms in the conventional cell
Cell: a = 5.430 Å, b = 8.135 Å, c = 11.072 Å
K ×4 at 0.5277 0.6890 0.1402; neighbours 10 O at 2.68–3.24 Å
V ×4 at 0.5271 0.1591 0.9344; neighbours 6 O at 1.59–2.32 Å
S ×4 at 0.0352 0.9507 0.2074; neighbours 4 O at 1.44–1.52 Å
O ×4 at 0.2120 0.8704 0.2963; neighbours 1 S at 1.52 Å, 1 V at 2.02 Å, 2 K at 2.85–3.03 Å
O ×4 at 0.1586 0.7028 0.5081; neighbours 2 V at 1.72–1.86 Å
O ×4 at 0.9907 0.3531 0.4001; neighbours 1 S at 1.44 Å, 3 K at 2.68–3.15 Å
O ×4 at 0.6969 0.0516 0.7813; neighbours 1 S at 1.50 Å, 1 V at 2.12 Å, 2 K at 2.80–3.02 Å
O ×4 at 0.0233 0.0107 0.5015; neighbours 1 V at 1.59 Å, 2 K at 2.90–3.24 Å
O ×4 at 0.3763 0.8835 0.6864; neighbours 1 S at 1.45 Å, 1 V at 2.32 Å, 1 K at 2.76 Å
Volume 122.3 Å³ per formula unit, formation energy -18.79 eV per formula unit

### K3VS2O2
Space group P2_1/c (No. 14), 32 atoms in the conventional cell
Cell: a = 10.429 Å, b = 7.278 Å, c = 11.453 Å, β = 121.59 °
K ×4 at 0.4377 0.7403 0.3829; neighbours 1 O at 2.63 Å, 5 S at 3.12–3.23 Å
K ×4 at 0.9806 0.8668 0.6582; neighbours 4 O at 2.68–3.11 Å, 3 S at 3.16–3.53 Å
K ×4 at 0.7253 0.7231 0.2880; neighbours 2 O at 2.67 Å, 4 S at 3.26–3.43 Å
V ×4 at 0.1910 0.6986 0.5277; neighbours 2 O at 1.66 Å, 2 S at 2.22 Å
S ×4 at 0.2502 0.4636 0.4416; neighbours 1 V at 2.22 Å, 6 K at 3.12–3.28 Å
S ×4 at 0.3594 0.5770 0.0905; neighbours 1 V at 2.22 Å, 6 K at 3.15–3.53 Å
O ×4 at 0.9786 0.2823 0.0868; neighbours 1 V at 1.67 Å, 4 K at 2.67–3.11 Å
O ×4 at 0.1922 0.6295 0.6668; neighbours 1 V at 1.66 Å, 3 K at 2.63–2.76 Å
Volume 185.1 Å³ per formula unit, formation energy -14.80 eV per formula unit